Crystal structure (computed, machine-learned potential, ±0.7 kcal/mol per atom)

### Pr2S3O20
Space group Cc (No. 9), 100 atoms in the conventional cell
Cell: a = 12.149 Å, b = 5.621 Å, c = 21.722 Å, β = 105.90 °
Pr ×4 at 0.1768 0.2097 0.8826; neighbours 9 O at 2.27–3.28 Å
Pr ×4 at 0.9327 0.1347 0.1038; neighbours 9 O at 2.30–3.29 Å
S ×4 at 0.0388 0.3647 0.7261; neighbours 4 O at 1.45–1.57 Å
S ×4 at 0.3149 0.6548 0.9311; neighbours 4 O at 1.46–1.48 Å
S ×4 at 0.7165 0.6325 0.0597; neighbours 4 O at 1.46 Å
O ×4 at 0.3986 0.6588 0.9946; neighbours 1 S at 1.47 Å, 1 Pr at 2.30 Å
O ×4 at 0.3459 0.4658 0.8920; neighbours 1 S at 1.47 Å, 1 Pr at 2.47 Å
O ×4 at 0.1996 0.5900 0.9366; neighbours 1 S at 1.48 Å, 1 Pr at 2.42 Å
O ×4 at 0.3118 0.8914 0.9025; neighbours 1 S at 1.46 Å, 1 Pr at 2.39 Å
O ×4 at 0.1764 0.1193 0.9898; neighbours 1 S at 1.46 Å, 1 Pr at 2.38 Å
O ×4 at 0.6182 0.6401 0.0868; neighbours 1 S at 1.47 Å, 1 Pr at 2.38 Å
O ×4 at 0.7867 0.4220 0.0846; neighbours 1 S at 1.47 Å, 1 Pr at 2.35 Å
O ×4 at 0.7866 0.8478 0.0793; neighbours 1 S at 1.47 Å, 1 Pr at 2.35 Å
O ×4 at 0.0135 0.5763 0.6867; neighbours 1 S at 1.45 Å, 1 Pr at 2.43 Å
O ×4 at 0.0145 0.1488 0.6880; neighbours 1 S at 1.45 Å, 1 Pr at 2.42 Å
O ×4 at 0.1518 0.3625 0.7707; neighbours 1 S at 1.45 Å, 1 Pr at 2.52 Å
O ×4 at 0.9532 0.3850 0.7687; neighbours 1 O at 1.45 Å, 1 S at 1.57 Å, 1 Pr at 3.28 Å
O ×4 at 0.8122 0.1254 0.1967; neighbours 1 O at 1.21 Å, 1 Pr at 2.80 Å
O ×4 at 0.8612 0.1453 0.2527; neighbours 1 O at 1.21 Å
O ×4 at 0.7201 0.6330 0.2205; neighbours 1 O at 1.20 Å
O ×4 at 0.9924 0.2208 0.8219; neighbours 1 O at 1.45 Å, 1 Pr at 2.27 Å
O ×4 at 0.0001 0.6479 0.0511; neighbours 1 O at 1.21 Å, 2 Pr at 3.16–3.29 Å
O ×4 at 0.7147 0.6387 0.2749; neighbours 1 O at 1.20 Å, 1 Pr at 3.18 Å
O ×4 at 0.0395 0.8291 0.8678; neighbours 1 Pr at 2.68 Å
O ×4 at 0.5328 0.1456 0.0034; neighbours 1 O at 1.21 Å
Volume 356.6 Å³ per formula unit, formation energy -813 kcal/mol